Relaxed crystal structures (computed, ±0.7 kcal/mol per atom)

### Li4Ni3Mn3Sb2O16
Space group Cm (No. 8), 56 atoms in the conventional cell
Cell: a = 10.144 Å, b = 5.762 Å, c = 9.436 Å, β = 91.29 °
Li ×2 at 0.3403 0.0000 0.1024; neighbours 4 O at 1.84–2.00 Å
Li ×2 at 0.0018 0.0000 0.0132; neighbours 4 O at 1.74–2.01 Å
Li ×2 at 0.4958 0.5000 0.5050; neighbours 4 O at 1.79–1.91 Å
Li ×2 at 0.1727 0.5000 0.5931; neighbours 4 O at 1.89–2.07 Å
Mn ×4 at 0.4144 0.7545 0.7859; neighbours 6 O at 1.87–1.98 Å
Mn ×2 at 0.3269 0.5000 0.2834; neighbours 6 O at 1.83–2.00 Å
Ni ×2 at 0.1705 0.0000 0.7866; neighbours 6 O at 2.00–2.06 Å
Ni ×4 at 0.0830 0.2556 0.2877; neighbours 6 O at 1.95–2.14 Å
Sb ×2 at 0.3265 0.0000 0.5069; neighbours 6 O at 1.89–2.14 Å
Sb ×2 at 0.1601 0.5000 0.0155; neighbours 6 O at 1.94–2.12 Å
O ×4 at 0.4097 0.7472 0.4045; neighbours 1 Li at 1.91 Å, 1 Sb at 1.95 Å, 1 Mn at 2.00 Å, 1 Ni at 2.10 Å
O ×2 at 0.4813 0.0000 0.6649; neighbours 2 Mn at 1.95 Å, 1 Li at 2.07 Å, 1 Sb at 2.14 Å
O ×2 at 0.3454 0.0000 0.8910; neighbours 2 Mn at 1.87 Å, 1 Li at 2.00 Å, 1 Ni at 2.01 Å
O ×2 at 0.4904 0.5000 0.6946; neighbours 1 Li at 1.79 Å, 2 Mn at 1.88 Å, 1 Ni at 2.00 Å
O ×2 at 0.4867 0.5000 0.1970; neighbours 1 Li at 1.74 Å, 1 Mn at 1.83 Å, 2 Ni at 1.95 Å
O ×4 at 0.2688 0.7707 0.6598; neighbours 1 Mn at 1.88 Å, 1 Li at 1.94 Å, 1 Sb at 2.05 Å, 1 Ni at 2.06 Å
O ×2 at 0.3341 0.5000 0.8958; neighbours 2 Mn at 1.98 Å, 1 Li at 2.01 Å, 1 Sb at 2.12 Å
O ×2 at 0.1577 0.0000 0.4169; neighbours 1 Li at 1.86 Å, 1 Sb at 1.89 Å, 2 Ni at 2.05 Å
O ×4 at 0.2489 0.2802 0.1526; neighbours 1 Mn at 1.93 Å, 1 Li at 1.93 Å, 1 Sb at 2.01 Å, 1 Ni at 2.14 Å
O ×2 at 0.1791 0.5000 0.3929; neighbours 1 Mn at 1.84 Å, 1 Li at 1.89 Å, 2 Ni at 1.97 Å
O ×4 at 0.0779 0.2489 0.9013; neighbours 1 Li at 1.95 Å, 1 Mn at 1.96 Å, 1 Sb at 1.98 Å, 1 Ni at 2.04 Å
O ×2 at 0.0177 0.5000 0.1487; neighbours 1 Li at 1.84 Å, 1 Sb at 1.94 Å, 2 Ni at 2.03 Å
Volume 275.7 Å³ per formula unit, formation energy -1183 kcal/mol

---

### Li4Ni3Mn2Sb3O16
Space group Cm (No. 8), 56 atoms in the conventional cell
Cell: a = 10.297 Å, b = 6.013 Å, c = 9.463 Å, β = 92.62 °
Li ×2 at 0.6691 0.0000 0.8888; neighbours 4 O at 1.94–2.02 Å
Li ×2 at 0.9626 0.0000 0.9809; neighbours 4 O at 1.72–2.23 Å
Li ×2 at 0.9811 0.0000 0.5014; neighbours 4 O at 1.81–2.00 Å
Li ×2 at 0.3299 0.0000 0.4057; neighbours 4 O at 1.91–2.11 Å
Mn ×2 at 0.6739 0.0000 0.4999; neighbours 6 O at 1.79–2.23 Å
Mn ×2 at 0.3502 0.0000 0.9724; neighbours 6 O at 1.78–2.37 Å
Ni ×2 at 0.8315 0.0000 0.2149; neighbours 6 O at 2.00–2.14 Å
Ni ×4 at 0.4182 0.7534 0.7131; neighbours 6 O at 1.99–2.14 Å
Sb ×4 at 0.5874 0.7517 0.2114; neighbours 6 O at 1.92–2.04 Å
Sb ×2 at 0.1704 0.0000 0.7114; neighbours 6 O at 1.93–2.06 Å
O ×4 at 0.5859 0.7397 0.5976; neighbours 1 Sb at 1.98 Å, 1 Li at 2.00 Å, 1 Mn at 2.05 Å, 1 Ni at 2.09 Å
O ×2 at 0.5213 0.0000 0.3363; neighbours 2 Sb at 2.04 Å, 1 Li at 2.11 Å, 1 Mn at 2.15 Å
O ×2 at 0.6608 0.0000 0.0989; neighbours 1 Li at 1.99 Å, 2 Sb at 2.00 Å, 1 Ni at 2.03 Å
O ×2 at 0.0075 0.0000 0.3138; neighbours 1 Li at 1.81 Å, 2 Sb at 2.00 Å, 1 Ni at 2.00 Å
O ×2 at 0.0098 0.0000 0.8092; neighbours 1 Li at 1.72 Å, 1 Sb at 1.93 Å, 2 Ni at 1.99 Å
O ×4 at 0.7412 0.7699 0.3341; neighbours 1 Sb at 1.92 Å, 1 Li at 1.97 Å, 1 Ni at 2.04 Å, 1 Mn at 2.23 Å
O ×2 at 0.1562 0.0000 0.0973; neighbours 2 Sb at 2.01 Å, 1 Li at 2.23 Å, 1 Mn at 2.37 Å
O ×2 at 0.8270 0.0000 0.5977; neighbours 1 Mn at 1.79 Å, 1 Li at 1.87 Å, 2 Ni at 2.07 Å
O ×4 at 0.2630 0.7889 0.8542; neighbours 1 Mn at 1.89 Å, 1 Li at 2.02 Å, 1 Sb at 2.06 Å, 1 Ni at 2.14 Å
O ×2 at 0.3282 0.0000 0.6076; neighbours 1 Li at 1.91 Å, 1 Sb at 1.94 Å, 2 Ni at 1.99 Å
O ×4 at 0.4233 0.7534 0.0969; neighbours 1 Li at 1.93 Å, 1 Sb at 1.97 Å, 1 Mn at 2.02 Å, 1 Ni at 2.14 Å
O ×2 at 0.4816 0.0000 0.8568; neighbours 1 Mn at 1.78 Å, 1 Li at 1.94 Å, 2 Ni at 2.10 Å
Volume 292.6 Å³ per formula unit, formation energy -1143 kcal/mol

---

### Li4Ni3Mn3Sn2O16
Space group Cm (No. 8), 56 atoms in the conventional cell
Cell: a = 10.144 Å, b = 5.692 Å, c = 9.505 Å, β = 91.85 °
Li ×2 at 0.3412 0.0000 0.1043; neighbours 4 O at 1.90–2.01 Å
Li ×2 at 0.0030 0.0000 0.0076; neighbours 4 O at 1.78–1.94 Å
Li ×2 at 0.4936 0.5000 0.5053; neighbours 4 O at 1.77–1.89 Å
Li ×2 at 0.1683 0.5000 0.6045; neighbours 4 O at 1.88–2.09 Å
Mn ×4 at 0.4148 0.7538 0.7853; neighbours 6 O at 1.88–1.95 Å, 1 Mn at 2.80 Å
Mn ×2 at 0.3302 0.5000 0.2829; neighbours 6 O at 1.89–1.92 Å
Ni ×2 at 0.1697 0.0000 0.7862; neighbours 6 O at 2.01–2.05 Å
Ni ×4 at 0.0848 0.2528 0.2863; neighbours 6 O at 1.89–2.11 Å
Sn ×2 at 0.3271 0.0000 0.5074; neighbours 6 O at 2.01–2.17 Å
Sn ×2 at 0.1665 0.5000 0.0091; neighbours 6 O at 2.00–2.14 Å
O ×4 at 0.4107 0.7386 0.3991; neighbours 1 Li at 1.87 Å, 1 Mn at 1.92 Å, 1 Sn at 2.01 Å, 1 Ni at 2.10 Å
O ×2 at 0.4836 0.0000 0.6692; neighbours 2 Mn at 1.93 Å, 1 Li at 1.99 Å, 1 Sn at 2.17 Å
O ×2 at 0.3456 0.0000 0.8926; neighbours 2 Mn at 1.88 Å, 1 Li at 2.01 Å, 1 Ni at 2.02 Å
O ×2 at 0.4903 0.5000 0.6911; neighbours 1 Li at 1.77 Å, 2 Mn at 1.88 Å, 1 Ni at 2.01 Å
O ×2 at 0.4963 0.5000 0.1948; neighbours 1 Li at 1.78 Å, 2 Ni at 1.89 Å, 1 Mn at 1.91 Å
O ×4 at 0.2661 0.7668 0.6614; neighbours 1 Li at 1.88 Å, 1 Mn at 1.88 Å, 1 Ni at 2.05 Å, 1 Sn at 2.09 Å
O ×2 at 0.3402 0.5000 0.8948; neighbours 1 Li at 1.94 Å, 2 Mn at 1.95 Å, 1 Sn at 2.10 Å
O ×2 at 0.1499 0.0000 0.4018; neighbours 1 Li at 1.89 Å, 2 Ni at 1.91 Å, 1 Sn at 2.03 Å
O ×4 at 0.2516 0.2760 0.1595; neighbours 1 Mn at 1.89 Å, 1 Li at 1.90 Å, 1 Sn at 2.08 Å, 1 Ni at 2.11 Å
O ×2 at 0.1711 0.5000 0.3851; neighbours 2 Ni at 1.89 Å, 1 Mn at 1.91 Å, 1 Li at 2.09 Å
O ×4 at 0.0735 0.2432 0.9019; neighbours 1 Li at 1.87 Å, 1 Mn at 1.93 Å, 1 Sn at 2.00 Å, 1 Ni at 2.04 Å
O ×2 at 0.0222 0.5000 0.1688; neighbours 2 Ni at 1.89 Å, 1 Li at 1.92 Å, 1 Sn at 2.14 Å
Volume 274.2 Å³ per formula unit, formation energy -1189 kcal/mol

---

### Li4NiMn4Ti4O18
Space group Pbam (No. 55), 62 atoms in the conventional cell
Cell: a = 9.072 Å, b = 24.275 Å, c = 2.873 Å
Li ×4 at 0.2006 0.4921 0.5000; neighbours 5 O at 1.97–2.18 Å
Li ×4 at 0.1721 0.6924 0.5000; neighbours 5 O at 2.16–2.23 Å
Ti ×4 at 0.9784 0.6009 0.5000; neighbours 6 O at 1.87–2.05 Å, 2 Ti at 2.87 Å
Ti ×4 at 0.1894 0.3087 0.0000; neighbours 6 O at 1.90–2.03 Å, 2 Ti at 2.87 Å
Mn ×4 at 0.9698 0.8177 0.5000; neighbours 6 O at 1.91–2.32 Å
Mn ×4 at 0.1695 0.0832 0.0000; neighbours 6 O at 1.83–1.94 Å
Ni ×2 at 0.0000 0.0000 0.5000; neighbours 6 O at 2.03–2.13 Å
O ×4 at 0.9660 0.9133 0.5000; neighbours 3 Mn at 1.89–2.32 Å, 1 Ni at 2.13 Å
O ×4 at 0.0699 0.4452 0.0000; neighbours 2 Ti at 1.87 Å, 2 Li at 2.18 Å
O ×4 at 0.0178 0.6594 0.0000; neighbours 3 Ti at 2.03–2.05 Å, 2 Li at 2.16 Å
O ×4 at 0.1663 0.1632 0.0000; neighbours 3 Mn at 1.94 Å, 2 Li at 2.17 Å
O ×4 at 0.1568 0.2586 0.5000; neighbours 2 Ti at 1.90 Å, 1 Mn at 2.18 Å, 1 Li at 2.23 Å
O ×4 at 0.1569 0.0078 0.0000; neighbours 1 Mn at 1.83 Å, 2 Li at 1.97 Å, 2 Ni at 2.03 Å
O ×4 at 0.0973 0.7971 0.0000; neighbours 2 Mn at 1.91 Å, 1 Ti at 1.96 Å
O ×4 at 0.2117 0.3627 0.5000; neighbours 3 Ti at 1.94–1.95 Å
O ×4 at 0.1880 0.5816 0.5000; neighbours 2 Mn at 1.93 Å, 1 Ti at 1.96 Å, 1 Li at 2.18 Å
Volume 316.4 Å³ per formula unit, formation energy -1776 kcal/mol

---

### Li10Ni3Mn3Ti2O16
Space group P1 (No. 1), 34 atoms in the conventional cell
Cell: a = 5.848 Å, b = 5.887 Å, c = 9.716 Å, α = 90.54 °, β = 91.05 °, γ = 119.17 °
Li ×1 at 0.9991 0.0123 0.5264; neighbours 4 O at 1.87–1.89 Å
Li ×1 at 0.8268 0.1983 0.9515; neighbours 6 O at 1.91–2.48 Å
Li ×1 at 0.6022 0.7961 0.4620; neighbours 6 O at 1.89–2.42 Å
Li ×1 at 0.7987 0.6022 0.9608; neighbours 6 O at 1.87–2.41 Å
Li ×1 at 0.6662 0.3342 0.7474; neighbours 6 O at 2.03–2.29 Å
Li ×1 at 0.3222 0.6626 0.2492; neighbours 6 O at 2.05–2.37 Å
Li ×1 at 0.1877 0.4128 0.4701; neighbours 5 O at 1.94–2.35 Å
Li ×1 at 0.4095 0.1916 0.9640; neighbours 5 O at 1.93–2.30 Å
Li ×1 at 0.1904 0.8177 0.4595; neighbours 6 O at 1.91–2.39 Å
Li ×1 at 0.0139 0.9933 0.0225; neighbours 4 O at 1.86–1.89 Å
Ti ×1 at 0.3273 0.6474 0.9831; neighbours 6 O at 1.90–2.13 Å
Ti ×1 at 0.6434 0.3222 0.4855; neighbours 6 O at 1.90–2.13 Å
Mn ×1 at 0.6590 0.8264 0.7273; neighbours 6 O at 1.92–2.37 Å
Mn ×1 at 0.8312 0.1607 0.2271; neighbours 6 O at 2.08–2.25 Å
Mn ×1 at 0.8233 0.6541 0.2274; neighbours 6 O at 1.92–2.37 Å
Ni ×1 at 0.1696 0.3419 0.7266; neighbours 6 O at 2.04–2.13 Å
Ni ×1 at 0.1671 0.8341 0.7277; neighbours 6 O at 2.02–2.19 Å
Ni ×1 at 0.3389 0.1668 0.2263; neighbours 6 O at 2.06–2.15 Å
O ×1 at 0.9836 0.9977 0.8318; neighbours 3 Li at 1.86–2.41 Å, 1 Mn at 1.92 Å, 2 Ni at 2.03–2.07 Å
O ×1 at 0.9972 0.9711 0.3350; neighbours 3 Li at 1.87–2.39 Å, 2 Mn at 1.92–2.08 Å, 1 Ni at 2.07 Å
O ×1 at 0.8408 0.2018 0.5904; neighbours 4 Li at 1.87–2.42 Å, 1 Ti at 1.91 Å, 1 Ni at 2.11 Å, 1 Mn at 2.37 Å
O ×1 at 0.4877 0.4956 0.8578; neighbours 3 Li at 1.87–2.03 Å, 1 Ti at 2.00 Å, 1 Ni at 2.04 Å, 1 Mn at 2.14 Å
O ×1 at 0.6760 0.8092 0.0967; neighbours 4 Li at 1.89–2.48 Å, 2 Mn at 1.98–2.19 Å, 1 Ti at 2.07 Å
O ×1 at 0.9719 0.5043 0.3553; neighbours 3 Li at 1.92–2.09 Å, 2 Mn at 1.95–2.15 Å, 1 Ti at 2.13 Å
O ×1 at 0.5046 0.9744 0.8524; neighbours 3 Li at 1.92–2.13 Å, 1 Mn at 1.96 Å, 1 Ni at 2.09 Å, 1 Ti at 2.13 Å
O ×1 at 0.3457 0.6801 0.6133; neighbours 1 Mn at 1.92 Å, 3 Li at 1.94–2.10 Å, 2 Ni at 2.02–2.08 Å
O ×1 at 0.5062 0.0209 0.3625; neighbours 3 Li at 1.91–2.13 Å, 1 Ti at 1.94 Å, 1 Ni at 2.06 Å, 1 Mn at 2.15 Å
O ×1 at 0.8157 0.6763 0.6009; neighbours 4 Li at 1.89–2.39 Å, 1 Mn at 1.98 Å, 1 Ti at 2.12 Å, 1 Ni at 2.15 Å
O ×1 at 0.6752 0.3486 0.1101; neighbours 2 Mn at 1.92–2.08 Å, 3 Li at 1.94–2.18 Å, 1 Ni at 2.08 Å
O ×1 at 0.1779 0.3412 0.0897; neighbours 4 Li at 1.89–2.30 Å, 1 Ti at 1.90 Å, 1 Ni at 2.15 Å, 1 Mn at 2.25 Å
O ×1 at 0.0243 0.5158 0.8569; neighbours 3 Li at 1.91–2.09 Å, 1 Ti at 1.95 Å, 2 Ni at 2.06–2.08 Å
O ×1 at 0.4886 0.4833 0.3594; neighbours 3 Li at 1.89–2.05 Å, 1 Ti at 2.01 Å, 1 Ni at 2.06 Å, 1 Mn at 2.16 Å
O ×1 at 0.3437 0.1769 0.5972; neighbours 4 Li at 1.87–2.35 Å, 1 Ti at 1.90 Å, 2 Ni at 2.13–2.19 Å
O ×1 at 0.2024 0.8368 0.0921; neighbours 4 Li at 1.87–2.41 Å, 1 Ti at 1.92 Å, 1 Ni at 2.12 Å, 1 Mn at 2.37 Å
Volume 292.0 Å³ per formula unit, formation energy -1709 kcal/mol

---

### Li2NiMn2TiO8
Space group C2/m (No. 12), 28 atoms in the conventional cell
Cell: a = 10.036 Å, b = 5.723 Å, c = 5.838 Å, β = 124.70 °
Li ×4 at 0.6167 0.5000 0.3608; neighbours 4 O at 1.90–2.04 Å
Ti ×2 at 0.5000 0.0000 0.0000; neighbours 6 O at 1.94–1.99 Å, 4 Mn at 2.89 Å
Mn ×4 at 0.7500 0.7500 0.0000; neighbours 6 O at 1.89–1.94 Å, 2 Ti at 2.89 Å
Ni ×2 at 0.5000 0.0000 0.5000; neighbours 6 O at 2.04 Å
O ×4 at 0.7412 0.0000 0.2148; neighbours 2 Mn at 1.94 Å, 1 Ti at 1.99 Å, 1 Li at 2.04 Å
O ×4 at 0.7458 0.0000 0.7815; neighbours 2 Mn at 1.90 Å, 1 Li at 1.98 Å, 1 Ni at 2.04 Å
O ×8 at 0.5208 0.2334 0.7823; neighbours 1 Mn at 1.89 Å, 1 Li at 1.90 Å, 1 Ti at 1.94 Å, 1 Ni at 2.04 Å
Volume 137.8 Å³ per formula unit, formation energy -720 kcal/mol